Li4SrNiO4 polymorphs (computed, ±7 meV/atom)

a) P2_1/c, 105.5 Å³ per formula unit, energy above the lowest 3 meV/atom; a = 5.537 Å, b = 14.382 Å, c = 11.074 Å, β = 106.8 °
   Sr: 8 O at 2.50–3.28 Å
   Li: 4 O at 1.78–2.27 Å
   Ni: 4 O at 1.88–2.01 Å
   O: 3 to 5 Li at 1.78–2.27 Å, 1 Ni at 1.88–2.01 Å, 1 to 3 Sr at 2.50–3.28 Å
b) Pbca, 107.2 Å³ per formula unit, energy above the lowest 0 meV/atom; a = 5.116 Å, b = 17.698 Å, c = 9.474 Å
   Sr: 6 O at 2.42–2.71 Å
   Li: 3 to 4 O at 1.89–2.27 Å
   Ni: 4 O at 1.94–2.03 Å
   O: 1 to 5 Li at 1.89–2.27 Å, 1 Ni at 1.94–2.03 Å, 0 to 4 Sr at 2.42–2.71 Å


Li4Ti5O12 polymorphs (±14 kJ/mol)

A) P-1, 219.4 Å³ per formula unit, relative energy 93.9 kJ/mol; a = 5.200 Å, b = 9.291 Å, c = 9.757 Å, α = 73.4 °, β = 78.8 °, γ = 79.3 °
   Li: 6 O at 2.03–2.34 Å
   Ti: 4 to 6 O at 1.79–2.15 Å, 0 to 1 Ti at 2.88 Å
   O: 2 to 3 Ti at 1.79–2.15 Å, 1 to 3 Li at 2.03–2.34 Å

B) C2/c, 215.0 Å³ per formula unit, relative energy 0.0 kJ/mol; a = 8.322 Å, b = 8.292 Å, c = 13.100 Å, β = 108.0 °
   Li: 4 to 6 O at 1.95–2.11 Å
   Ti: 6 O at 1.83–2.14 Å
   O: 1 to 2 Li at 1.95–2.11 Å, 2 to 3 Ti at 1.83–2.14 Å


Li4Ti7O16 polymorphs (±17 kJ/mol)

a) Pnnm, 284.2 Å³ per formula unit, relative energy 0.0 kJ/mol; a = 8.317 Å, b = 11.543 Å, c = 5.920 Å
   Li: 4 O at 1.93–1.98 Å
   Ti: 6 O at 1.84–2.10 Å, 0 to 1 Ti at 2.84 Å
   O: 2 to 3 Ti at 1.84–2.10 Å, 1 Li at 1.93–1.98 Å
b) Cm, 276.7 Å³ per formula unit, relative energy 42.9 kJ/mol; a = 9.847 Å, b = 5.862 Å, c = 9.587 Å, β = 90.2 °
   Li: 4 to 6 O at 1.82–2.23 Å
   Ti: 6 O at 1.82–2.11 Å, 0 to 1 Ti at 2.84–2.86 Å
   O: 0 to 3 Li at 1.82–2.23 Å, 2 to 3 Ti at 1.82–2.11 Å


Li4TiO4 polymorphs (±1.4 kcal/mol)

a) P1, 96.6 Å³ per formula unit, energy above the lowest 14.2 kcal/mol
   Li: 3 to 4 O at 1.81–2.39 Å
   Ti: 4 O at 1.77–1.90 Å
   O: 1 Ti at 1.77–1.90 Å, 3 to 5 Li at 1.81–2.39 Å

b) Pc, 97.2 Å³ per formula unit, energy above the lowest 15.2 kcal/mol
   Li: 3 to 4 O at 1.80–2.35 Å
   Ti: 4 O at 1.78–1.86 Å
   O: 1 Ti at 1.78–1.86 Å, 3 to 5 Li at 1.80–2.35 Å

c) Cmcm, 88.2 Å³ per formula unit, energy above the lowest 0.0 kcal/mol
   Li: 4 O at 1.91–2.13 Å
   Ti: 4 O at 1.82 Å
   O: 1 Ti at 1.82 Å, 4 Li at 1.91–2.13 Å


Li4V2C4SO16 polymorphs (±17 kJ/mol)

1) Fddd, 289.7 Å³ per formula unit, relative energy 37.7 kJ/mol; a = 12.533 Å, b = 12.913 Å, c = 14.321 Å
   Li: 4 to 6 O at 2.07–2.36 Å
   V: 6 O at 1.96–2.05 Å
   C: 3 O at 1.27 Å
   S: 4 O at 1.48 Å
   O: 0 to 1 C at 1.27 Å, 0 to 1 V at 1.96–2.05 Å, 1 to 2 Li at 2.07–2.36 Å, 0 to 1 S at 1.48 Å
2) P1, 296.0 Å³ per formula unit, relative energy 0.0 kJ/mol; a = 9.258 Å, b = 9.263 Å, c = 9.345 Å, α = 117.4 °, β = 117.0 °, γ = 94.2 °
   Li: 4 to 5 O at 1.86–2.44 Å
   V: 6 O at 1.94–2.08 Å
   C: 3 O at 1.26–1.29 Å
   S: 4 O at 1.47 Å
   O: 0 to 1 C at 1.26–1.29 Å, 0 to 1 V at 1.94–2.08 Å, 0 to 2 Li at 1.86–2.44 Å, 0 to 1 S at 1.47 Å


Li4V2SiGeO10 polymorphs (±12 kJ/mol)

A) Pccm, 183.1 Å³ per formula unit, energy above the lowest 0.0 kJ/mol
   Li: 4 to 6 O at 2.01–2.48 Å
   V: 5 O at 1.63–1.96 Å
   Si: 4 O at 1.63 Å
   Ge: 4 O at 1.74 Å
   O: 1 V at 1.63–1.96 Å, 2 to 3 Li at 2.01–2.48 Å, 0 to 1 Ge at 1.74 Å, 0 to 1 Si at 1.63 Å
B) P-4m2, 183.1 Å³ per formula unit, energy above the lowest 0.5 kJ/mol
   Li: 6 O at 2.03–2.48 Å
   V: 5 O at 1.63–1.97 Å
   Si: 4 O at 1.63 Å
   Ge: 4 O at 1.74 Å
   O: 1 V at 1.63–1.97 Å, 2 to 4 Li at 2.03–2.48 Å, 0 to 1 Si at 1.63 Å, 0 to 1 Ge at 1.74 Å